## Mixtures of solids and their lowest-energy products at 0 K (calculated)

Ir2S3 + Lu2S3: no products of lower energy found

2 As2Te3 + 3 K2Te ⟶ 4 As + 3 K2Te3
Formation energies (kJ/mol): As2Te3 -3.9; K2Te -343.2; As 0.0; K2Te3 -398.4.
ΔE = 4×(0.0) + 3×(-398.4) − 2×(-3.9) − 3×(-343.2) ≈ -158 ± 70 kJ/mol

Tm2S3 + Co2S3: no products of lower energy found

3 PbF4 + 4 Eu ⟶ 3 Pb + 4 EuF3
Formation energies (kJ/mol): PbF4 -902.0; Eu 0.0; Pb 0.0; EuF3 -1608.7.
ΔE = 3×(0.0) + 4×(-1608.7) − 3×(-902.0) − 4×(0.0) ≈ -3729 ± 40 kJ/mol